Relaxed crystal structures (calculated, from a machine-learned potential, ±0.07 eV per atom)

### Er2Os3Ga10
Space group P4/mbm (No. 127), 30 atoms in the conventional cell
Cell: a = 8.803 Å, c = 6.338 Å
Er ×4 at 0.1819 0.6819 0.0000; neighbours 10 Ga at 2.89–3.00 Å, 4 Os at 3.17–3.23 Å, 5 Er at 4.53–4.56 Å
Ga ×16 at 0.4383 0.7072 0.2921; neighbours 5 Ga at 2.63–2.88 Å, 3 Os at 2.65–2.69 Å, 2 Er at 2.93–3.00 Å
Ga ×4 at 0.0000 0.5000 0.2843; neighbours 2 Os at 2.61 Å, 5 Ga at 2.63–2.73 Å, 2 Er at 2.89 Å
Os ×4 at 0.1786 0.6786 0.5000; neighbours 10 Ga at 2.61–2.69 Å, 2 Er at 3.17 Å
Os ×2 at 0.5000 0.5000 0.0000; neighbours 8 Ga at 2.65 Å, 4 Er at 3.23 Å
Volume 245.6 Å³ per formula unit, formation energy -7.49 eV per formula unit

### NpPd2Ge2
Space group I4/mmm (No. 139), 10 atoms in the conventional cell
Cell: a = 4.162 Å, c = 10.353 Å
Np ×2 at 0.0000 0.0000 0.0000; neighbours 8 Ge at 3.19 Å, 8 Pd at 3.32 Å, 4 Np at 4.16 Å
Ge ×4 at 0.5000 0.5000 0.1176; neighbours 1 Ge at 2.44 Å, 4 Pd at 2.49 Å, 4 Np at 3.19 Å
Pd ×4 at 0.0000 0.5000 0.2500; neighbours 4 Ge at 2.49 Å, 4 Pd at 2.94 Å, 4 Np at 3.32 Å
Volume 89.7 Å³ per formula unit, formation energy -3.50 eV per formula unit

* * *

Relaxed crystal structure (±0.7 kcal/mol per atom)

### Li4CuSbO6
Space group C2/c (No. 15), 48 atoms in the conventional cell
Cell: a = 5.329 Å, b = 8.564 Å, c = 9.725 Å, β = 96.14 °
Li ×8 at 0.2333 0.4320 0.4977; neighbours 6 O at 1.98–2.32 Å
Li ×4 at 0.0000 0.5883 0.2500; neighbours 6 O at 2.02–2.29 Å
Li ×4 at 0.7500 0.7500 0.0000; neighbours 6 O at 1.97–2.43 Å
Cu ×4 at 0.0000 0.9200 0.2500; neighbours 6 O at 1.86–2.37 Å
Sb ×4 at 0.0000 0.2602 0.2500; neighbours 6 O at 1.92–2.03 Å
O ×8 at 0.1015 0.4061 0.1168; neighbours 1 Sb at 1.92 Å, 4 Li at 1.97–2.13 Å, 1 Cu at 2.37 Å
O ×8 at 0.8537 0.7659 0.3517; neighbours 1 Cu at 1.87 Å, 4 Li at 2.02–2.43 Å, 1 Sb at 2.03 Å
O ×8 at 0.3996 0.4204 0.8623; neighbours 1 Cu at 1.86 Å, 1 Sb at 2.00 Å, 4 Li at 2.09–2.29 Å
Volume 110.3 Å³ per formula unit, formation energy −502 kcal/mol